Median bond lengths in relaxed crystals (calculated)

bond: Pd(II)–F, Ag(II)–F, Cd(II)–F
neighbours: 6, 6, 6
average length, median (Å): 2.16, 2.17, 2.21
average length, middle 80% (Å): 2.14–2.18, 2.14–2.24, 2.18–2.25
crystals: 19, 6, 8
example: CsPd2F5, CsAgGaF6, CsCdF3

- Pd–Br: neighbours 4, average length, median 2.43 Å, average length, middle 80% 2.42–2.44 Å, crystals 8, example K2PdBr4
- Ag–Br: neighbours 4, average length, median 2.69 Å, average length, middle 80% 2.67–3.11 Å, crystals 5, example AgMo6Br13
- Cd–Br: neighbours 4, average length, median 2.58 Å, average length, middle 80% 2.56–2.65 Å, crystals 8, example Cs2CdBr4

bond	neighbours	average length, median (Å)	average length, middle 80% (Å)	crystals	example
Y–Br	6	2.76	2.74–2.79	48	Ba2YBr7
Zr–Br	6	2.63	2.61–2.68	8	Zr2TeBr12
Nb–Br	6	2.56	2.54–2.66	7	NbBr5
Mo–Br	6	2.58	2.54–2.60	16	Rb2NaMoBr6
Tc–Br	6	2.50	2.44–2.52	5	TcBr3
Pd–Br	6	2.46	2.44–2.60	6	Cs2PdBr6
Ag–Br	6	2.78	2.68–2.85	58	Cs2AgScBr6
Cd–Br	6	2.76	2.74–2.78	22	Rb4CdBr6

| bond | neighbours | average length, median (Å) | average length, middle 80% (Å) | crystals | example |
| --- | --- | --- | --- | --- | --- |
| Y–I | 6 | 2.98 | 2.97–3.02 | 46 | Ba2YI7 |
| Zr–I | 6 | 2.90 | 2.84–2.99 | 10 | ZrI3 |
| Nb–I | 6 | 2.80 | 2.78–2.88 | 4 | NbI5 |
| Mo–I | 6 | 2.78 | 2.77–2.80 | 15 | MoI3 |
| Tc–I | 6 | 2.72 | 2.68–2.73 | 6 | K2TcI6 |
| Ag–I | 6 | 2.96 | 2.92–3.07 | 44 | Rb2AgSbI6 |
| Cd–I | 6 | 2.97 | 2.95–2.97 | 11 | TlCdI3 |